## Solid-state reactions, energies at 0 K (calculated, from a machine-learned potential)

3 CdF2 + Lu2Te3 → 3 CdTe + 2 LuF3
Formation energies (kcal/mol): CdF2 −169; Lu2Te3 −182; CdTe −25; LuF3 −402.
ΔE = 3×(−25) + 2×(−402) − 3×(−169) − 1×(−182) = −190 ± 10 kcal/mol

4 ScBr3 + 3 HfCl4 → 4 ScCl3 + 3 HfBr4
Formation energies (kcal/mol): ScBr3 −169.9; HfCl4 −239.8; ScCl3 −227.3; HfBr4 −169.4.
ΔE = 4×(−227.3) + 3×(−169.4) − 4×(−169.9) − 3×(−239.8) ≈ −18 ± 5 kcal/mol

NaCl + RbI → NaI + RbCl
Formation energies (kcal/mol): NaCl −98.7; RbI −79.7; NaI −69.3; RbCl −104.2.
ΔE = 1×(−69.3) + 1×(−104.2) − 1×(−98.7) − 1×(−79.7) ≈ 5 ± 0.7 kcal/mol

3 Na2S + 2 GdBr3 → 6 NaBr + Gd2S3
Formation energies (kcal/mol): Na2S −89; GdBr3 −194; NaBr −85; Gd2S3 −276.
ΔE = 6×(−85) + 1×(−276) − 3×(−89) − 2×(−194) = −131 ± 9 kcal/mol

---

2 AgBr + MgTe ⟶ Ag2Te + MgBr2
Formation energies (eV): AgBr -0.974; MgTe -2.151; Ag2Te -0.341; MgBr2 -5.306.
ΔE = 1×(-0.341) + 1×(-5.306) − 2×(-0.974) − 1×(-2.151) ≈ -1.55 ± 0.18 eV

3 Rb2Se + Lu2S3 ⟶ 3 Rb2S + Lu2Se3
Formation energies (eV): Rb2Se -3.748; Lu2S3 -11.690; Rb2S -3.636; Lu2Se3 -10.598.
ΔE = 3×(-3.636) + 1×(-10.598) − 3×(-3.748) − 1×(-11.690) ≈ 1.43 ± 0.4 eV

6 CsI + Ga2O3 ⟶ 3 Cs2O + 2 GaI3
Formation energies (eV): CsI -3.61; Ga2O3 -11.39; Cs2O -3.52; GaI3 -2.33.
ΔE = 3×(-3.52) + 2×(-2.33) − 6×(-3.61) − 1×(-11.39) = 17.83 ± 0.3 eV

4 AlN + 3 ZrCl4 ⟶ 4 AlCl3 + Zr3N4
Formation energies (eV): AlN -3.2602; ZrCl4 -10.2443; AlCl3 -7.3658; Zr3N4 -11.7838.
ΔE = 4×(-7.3658) + 1×(-11.7838) − 4×(-3.2602) − 3×(-10.2443) ≈ 2.53 ± 0.8 eV

3 MgTe + 2 LuI3 ⟶ 3 MgI2 + Lu2Te3
Formation energies (eV): MgTe -2.151; LuI3 -5.780; MgI2 -3.808; Lu2Te3 -7.888.
ΔE = 3×(-3.808) + 1×(-7.888) − 3×(-2.151) − 2×(-5.780) ≈ -1.30 ± 0.4 eV

2 NaF + ZnCl2 ⟶ 2 NaCl + ZnF2
Formation energies (eV): NaF -5.973; ZnCl2 -4.353; NaCl -4.278; ZnF2 -8.007.
ΔE = 2×(-4.278) + 1×(-8.007) − 2×(-5.973) − 1×(-4.353) ≈ -0.26 ± 0.05 eV

3 BaCl2 + Ga2O3 ⟶ 3 BaO + 2 GaCl3
Formation energies (eV): BaCl2 -8.966; Ga2O3 -11.388; BaO -5.729; GaCl3 -5.411.
ΔE = 3×(-5.729) + 2×(-5.411) − 3×(-8.966) − 1×(-11.388) ≈ 10.28 ± 0.2 eV

2 ScF3 + Nd2O3 ⟶ Sc2O3 + 2 NdF3
Formation energies (eV): ScF3 -17.129; Nd2O3 -18.724; Sc2O3 -19.925; NdF3 -17.610.
ΔE = 1×(-19.925) + 2×(-17.610) − 2×(-17.129) − 1×(-18.724) ≈ -2.16 ± 0.2 eV

CaS + CdTe ⟶ CaTe + CdS
Formation energies (eV): CaS -4.93; CdTe -1.06; CaTe -3.79; CdS -1.60.
ΔE = 1×(-3.79) + 1×(-1.60) − 1×(-4.93) − 1×(-1.06) = 0.60 ± 0.12 eV

LiI + KCl ⟶ LiCl + KI
Formation energies (eV): LiI -2.82; KCl -4.53; LiCl -4.25; KI -3.41.
ΔE = 1×(-4.25) + 1×(-3.41) − 1×(-2.82) − 1×(-4.53) = -0.31 ± 0.03 eV

---

3 ZnI2 + 2 AlN → Zn3N2 + 2 AlI3
Formation energies (eV): ZnI2 -2.25; AlN -3.26; Zn3N2 -0.24; AlI3 -3.14.
ΔE = 1×(-0.24) + 2×(-3.14) − 3×(-2.25) − 2×(-3.26) = 6.75 ± 0.4 eV

2 CaF2 + ZrI4 → 2 CaI2 + ZrF4
Formation energies (eV): CaF2 -12.78; ZrI4 -5.16; CaI2 -5.57; ZrF4 -19.89.
ΔE = 2×(-5.57) + 1×(-19.89) − 2×(-12.78) − 1×(-5.16) = -0.31 ± 0.08 eV

4 GaBr3 + 3 HfS2 → 2 Ga2S3 + 3 HfBr4
Formation energies (eV): GaBr3 -3.870; HfS2 -5.339; Ga2S3 -4.337; HfBr4 -7.345.
ΔE = 2×(-4.337) + 3×(-7.345) − 4×(-3.870) − 3×(-5.339) ≈ 0.79 ± 0.6 eV

3 Na2Se + 2 AlI3 → 6 NaI + Al2Se3
Formation energies (eV): Na2Se -3.805; AlI3 -3.139; NaI -3.005; Al2Se3 -5.270.
ΔE = 6×(-3.005) + 1×(-5.270) − 3×(-3.805) − 2×(-3.139) ≈ -5.61 ± 0.5 eV

---

4 ScI3 + 3 ZrO2 ⟶ 2 Sc2O3 + 3 ZrI4   -35 ± 40 kJ/mol
BaF2 + CdBr2 ⟶ BaBr2 + CdF2   66 ± 4 kJ/mol